Crystal structures of CaTiF6 (calculated, machine-learned potential, ±7 meV/atom)

A) R-3, 126.7 Å³ per formula unit, relative energy 0 meV/atom; a = 5.547 Å, c = 14.268 Å
   Ca (0.333, 0.667, 0.167): 6 F at 2.25 Å
   Ti (0.667, 0.333, 0.333): 6 F at 1.86 Å
   F (0.429, 0.034, 0.258): 1 Ti at 1.86 Å, 1 Ca at 2.25 Å
B) R-3m, 138.0 Å³ per formula unit, relative energy 1 meV/atom; a = 5.792 Å, c = 14.252 Å
   Ca (0.333, 0.667, 0.167): 6 F at 2.24 Å
   Ti (0.667, 0.333, 0.333): 6 F at 1.86 Å
   F (0.516, 0.031, 0.258): 1 Ti at 1.86 Å, 1 Ca at 2.24 Å